# Crystal structure (computed, machine-learned potential, ±0.7 kcal/mol per atom)

### DyInO3
Space group P6_3cm (No. 185), 30 atoms in the conventional cell
Cell: a = 6.271 Å, c = 12.219 Å
Dy ×4 at 0.6667 0.3333 0.7309
Dy ×2 at 0.0000 0.0000 0.7667
In ×6 at 0.6665 0.6665 0.9963
O ×6 at 0.6939 0.6939 0.1674
O ×6 at 0.6384 0.6384 0.8266
O ×4 at 0.6667 0.3333 0.5232
O ×2 at 0.0000 0.0000 0.9654
Volume 69.3 Å³ per formula unit, formation energy -336 kcal/mol